Crystal structures of ZnBiF5 (calculated, ±1.1 kcal/mol)

1) P2_1/c, 98.9 Å³ per formula unit, relative energy 0.0 kcal/mol; a = 4.895 Å, b = 9.916 Å, c = 8.188 Å, β = 95.2 °
   Zn (0.549, 0.990, 0.699): 6 F at 1.95–2.09 Å
   Bi (0.050, 0.757, 0.898): 7 F at 2.14–2.79 Å
   F (0.445, 0.872, 0.875): 1 Zn at 1.96 Å, 1 Bi at 2.27 Å
   F (0.340, 0.603, 0.001): 2 Zn at 2.05–2.09 Å, 1 Bi at 2.20 Å
   F (0.126, 0.369, 0.825): 1 Zn at 2.01 Å, 2 Bi at 2.24–2.79 Å
   F (0.227, 0.105, 0.701): 1 Zn at 1.95 Å, 1 Bi at 2.14 Å
   F (0.232, 0.655, 0.701): 1 Zn at 2.09 Å, 2 Bi at 2.16–2.70 Å

2) P-1, 103.7 Å³ per formula unit, relative energy 0.5 kcal/mol; a = 5.543 Å, b = 5.617 Å, c = 7.641 Å, α = 70.7 °, β = 70.3 °, γ = 73.5 °
   Zn (0.000, 0.000, 0.000): 6 F at 1.95–2.10 Å
   Zn (0.000, 0.000, 0.500): 6 F at 1.97–2.09 Å
   Bi (0.452, 0.552, 0.752): 7 F at 2.19–2.53 Å
   F (0.333, 0.719, 0.435): 1 Zn at 2.09 Å, 2 Bi at 2.25–2.53 Å
   F (0.677, 0.297, 0.961): 1 Zn at 2.10 Å, 2 Bi at 2.23–2.42 Å
   F (0.195, 0.281, 0.355): 1 Zn at 1.97 Å, 1 Bi at 2.19 Å
   F (0.875, 0.051, 0.268): 2 Zn at 2.02 Å, 1 Bi at 2.44 Å
   F (0.209, 0.264, 0.918): 1 Zn at 1.95 Å, 1 Bi at 2.19 Å

3) P-1, 106.2 Å³ per formula unit, relative energy 0.5 kcal/mol; a = 5.635 Å, b = 5.647 Å, c = 7.670 Å, α = 70.6 °, β = 70.5 °, γ = 73.0 °
   Zn (0.500, 0.000, 0.000): 6 F at 1.96–2.10 Å
   Zn (0.500, 0.000, 0.500): 6 F at 1.96–2.10 Å
   Bi (0.951, 0.549, 0.251): 7 F at 2.19–2.48 Å
   F (0.196, 0.313, 0.451): 1 Zn at 2.10 Å, 2 Bi at 2.24–2.47 Å
   F (0.811, 0.695, 0.951): 1 Zn at 2.10 Å, 2 Bi at 2.24–2.48 Å
   F (0.259, 0.766, 0.612): 1 Zn at 1.96 Å, 1 Bi at 2.19 Å
   F (0.594, 0.914, 0.248): 2 Zn at 2.01 Å, 1 Bi at 2.42 Å
   F (0.265, 0.759, 0.120): 1 Zn at 1.96 Å, 1 Bi at 2.19 Å

---

Crystal structures of ZnBiMoO5 (±1.2 kcal/mol)

a) P2_1/c, 117.5 Å³ per formula unit, relative energy 11.4 kcal/mol
   Zn: 6 O at 2.01–2.22 Å
   Bi: 6 O at 2.19–2.67 Å
   Mo: 4 O at 1.77–1.89 Å
   O: 1 Mo at 1.80 Å, 1 Zn at 2.21 Å, 1 Bi at 2.51 Å
   O: 1 Mo at 1.77 Å, 1 Zn at 2.15 Å, 1 Bi at 2.67 Å
   O: 1 Mo at 1.84 Å, 1 Zn at 2.01 Å, 1 Bi at 2.53 Å
   O: 2 Zn at 2.04–2.22 Å, 2 Bi at 2.19 Å
   O: 1 Mo at 1.89 Å, 1 Zn at 2.05 Å, 1 Bi at 2.21 Å
b) Pbca, 100.4 Å³ per formula unit, relative energy 0.0 kcal/mol
   Zn: 5 O at 1.98–2.32 Å
   Bi: 6 O at 2.12–2.83 Å
   Mo: 6 O at 1.84–2.35 Å
   O: 1 Mo at 1.96 Å, 2 Bi at 2.18–2.39 Å
   O: 2 Mo at 1.86–2.18 Å, 1 Zn at 2.09 Å
   O: 2 Zn at 1.99–2.32 Å, 2 Bi at 2.12–2.20 Å
   O: 2 Mo at 1.84–2.35 Å, 1 Zn at 2.00 Å
   O: 1 Mo at 1.87 Å, 1 Zn at 1.98 Å, 2 Bi at 2.61–2.83 Å

---

Crystal structures of ZnBiO3 (±3 kJ/mol)

1) P2_1/c, 62.9 Å³ per formula unit, relative energy 0.0 kJ/mol; a = 5.548 Å, b = 5.518 Å, c = 9.790 Å, β = 122.9 °
   Zn (0.720, 0.018, 0.242): 4 O at 1.97–2.07 Å
   Bi (0.000, 0.000, 0.000): 6 O at 2.05–2.18 Å
   Bi (0.500, 0.500, 0.000): 6 O at 2.26–2.43 Å
   O (0.367, 0.630, 0.730): 2 Zn at 2.05 Å, 2 Bi at 2.18–2.43 Å
   O (0.264, 0.358, 0.435): 1 Zn at 1.99 Å, 2 Bi at 2.05–2.26 Å
   O (0.954, 0.176, 0.590): 1 Zn at 1.97 Å, 2 Bi at 2.07–2.37 Å
2) R3m, 64.0 Å³ per formula unit, relative energy 125.4 kJ/mol; a = 5.596 Å, c = 7.085 Å
   Zn (0.000, 0.000, 0.496): 6 O at 1.96–2.07 Å
   Bi (0.000, 0.000, 0.918): 9 O at 2.18–2.91 Å
   O (0.177, 0.823, 0.362): 2 Zn at 1.96–2.07 Å, 3 Bi at 2.18–2.91 Å